CeY3 polymorphs (calculated, from a machine-learned potential, ±3 kJ/mol)

a) P6_3/mmc, 133.1 Å³ per formula unit, energy above the lowest 0.0 kJ/mol; a = 7.309 Å, c = 5.754 Å
   Ce (0.667, 0.333, 0.250): 12 Y at 3.57–3.65 Å
   Y (0.333, 0.167, 0.750): 8 Y at 3.57–3.66 Å, 4 Ce at 3.57–3.65 Å

b) Pm-3m, 130.8 Å³ per formula unit, energy above the lowest 3.2 kJ/mol; a = 5.077 Å
   Ce (0.000, 0.000, 0.000): 12 Y at 3.59 Å, 6 Ce at 5.08 Å
   Y (0.000, 0.500, 0.500): 8 Y at 3.59 Å, 4 Ce at 3.59 Å

c) I4/mmm, 130.9 Å³ per formula unit, energy above the lowest 3.7 kJ/mol; a = 5.089 Å, c = 10.108 Å
   Ce (0.000, 0.000, 0.000): 12 Y at 3.59 Å, 4 Ce at 5.09 Å
   Y (0.500, 0.000, 0.750): 4 Ce at 3.59 Å, 8 Y at 3.59 Å
   Y (0.500, 0.500, 0.000): 8 Y at 3.59 Å, 4 Ce at 3.60 Å